# NaI polymorphs (calculated, machine-learned potential, ±1.3 kJ/mol)

1) Fm-3m, 65.6 Å³ per formula unit, energy above the lowest 0.0 kJ/mol
   Na: 6 I at 3.20 Å
   I: 6 Na at 3.20 Å
2) I4_1/amd, 73.7 Å³ per formula unit, energy above the lowest 29.1 kJ/mol
   Na: 4 I at 3.10 Å
   I: 4 Na at 3.10 Å
3) Fm-3m, 65.4 Å³ per formula unit, energy above the lowest 0.0 kJ/mol
   Na: 6 I at 3.20 Å
   I: 6 Na at 3.20 Å


# Solid-state reactions, energies at 0 K

3 NaI + ScCl3 = 3 NaCl + ScI3
Formation energies (kcal/mol): NaI -69.3; ScCl3 -227.3; NaCl -98.7; ScI3 -119.8.
ΔE = 3×(-98.7) + 1×(-119.8) − 3×(-69.3) − 1×(-227.3) ≈ 19 ± 1.7 kcal/mol

6 RbCl + Y2Se3 = 3 Rb2Se + 2 YCl3
Formation energies (kcal/mol): RbCl -104; Y2Se3 -253; Rb2Se -86; YCl3 -243.
ΔE = 3×(-86) + 2×(-243) − 6×(-104) − 1×(-253) = 133 ± 12 kcal/mol

3 Rb2O + 2 GaI3 = 6 RbI + Ga2O3
Formation energies (kcal/mol): Rb2O -77.4; GaI3 -53.7; RbI -79.7; Ga2O3 -262.6.
ΔE = 6×(-79.7) + 1×(-262.6) − 3×(-77.4) − 2×(-53.7) ≈ -401 ± 7 kcal/mol

3 Li2O + 2 YF3 = 6 LiF + Y2O3
Formation energies (kcal/mol): Li2O -143.6; YF3 -414.5; LiF -148.1; Y2O3 -459.8.
ΔE = 6×(-148.1) + 1×(-459.8) − 3×(-143.6) − 2×(-414.5) ≈ -89 ± 7 kcal/mol

2 AgBr + BeI2 = 2 AgI + BeBr2
Formation energies (kcal/mol): AgBr -22.45; BeI2 -50.20; AgI -14.89; BeBr2 -84.67.
ΔE = 2×(-14.89) + 1×(-84.67) − 2×(-22.45) − 1×(-50.20) ≈ -19 ± 1.2 kcal/mol

3 AgCl + YBr3 = 3 AgBr + YCl3
Formation energies (kcal/mol): AgCl -30; YBr3 -199; AgBr -22; YCl3 -243.
ΔE = 3×(-22) + 1×(-243) − 3×(-30) − 1×(-199) = -20 ± 1.7 kcal/mol

2 KF + CaI2 = 2 KI + CaF2
Formation energies (kcal/mol): KF -135.8; CaI2 -128.4; KI -78.6; CaF2 -294.6.
ΔE = 2×(-78.6) + 1×(-294.6) − 2×(-135.8) − 1×(-128.4) ≈ -52 ± 1.2 kcal/mol

2 CsF + CaS = Cs2S + CaF2
Formation energies (kcal/mol): CsF -132.7; CaS -113.6; Cs2S -86.3; CaF2 -294.6.
ΔE = 1×(-86.3) + 1×(-294.6) − 2×(-132.7) − 1×(-113.6) ≈ -2 ± 3 kcal/mol


NaI + RbBr -> NaBr + RbI   -10 ± 3 kJ/mol
2 KF + Ag2O -> K2O + 2 AgF   413 ± 11 kJ/mol
3 CaSe + 2 AlCl3 -> 3 CaCl2 + Al2Se3   -150 ± 40 kJ/mol
2 Na3N + 3 BeO -> 3 Na2O + Be3N2   -169 ± 50 kJ/mol


# Mixtures of solids and their lowest-energy products at 0 K

NaI + Ir: no products of lower energy found

12 DyBr3 + 12 Sm → 7 Dy + 5 DyBr2 + 2 Sm6Br13
Formation energies (kJ/mol): DyBr3 -786.6; Sm 0.0; Dy 0.0; DyBr2 -564.4; Sm6Br13 -4220.2.
ΔE = 7×(0.0) + 5×(-564.4) + 2×(-4220.2) − 12×(-786.6) − 12×(0.0) ≈ -1823 ± 80 kJ/mol

CF4 + TaF5: no products of lower energy found

GdN + Zn: no products of lower energy found

TaF5 + Xe: no products of lower energy found

InBr3 + YbBr3: no products of lower energy found

BF3 + HfF4: no products of lower energy found

Sb2Se3 + Ag2Se: no products of lower energy found


NaI + RbI: no products of lower energy found
MgSe + Zn: no products of lower energy found
SnCl2 + Fe → Sn + FeCl2   -0.12 ± 0.08 eV
ZrBr4 + W: no products of lower energy found
HgF2 + MnF2: no products of lower energy found
FeF3 + Pr → Fe + PrF3   -7.29 ± 0.1 eV
3 Al2O3 + 8 Pm → 2 PmAl3 + 3 Pm2O3   -8.64 ± 0.5 eV
EuF2 + V: no products of lower energy found
PmCl3 + CoCl2: no products of lower energy found
ThO2 + Ta: no products of lower energy found


NaI + Y: no products of lower energy found
5 CuS + 5 Pd -> PdCu3 + Cu2S + 4 PdS   -2.05 ± 0.5 eV
3 PtO2 + 4 Ga -> 3 Pt + 2 Ga2O3   -17.63 ± 0.3 eV
SnS + BeS: no products of lower energy found
RbBr + Sc: no products of lower energy found
Ho2S3 + U -> 2 HoS + US   -0.68 ± 0.5 eV
Hg2I2 + SrI2: no products of lower energy found
3 Tl2O + V2O5 -> 2 Tl3VO4   -3.05 ± 0.3 eV


NaI + Ni: no products of lower energy found
WO3 + Cu: no products of lower energy found
As2Se3 + HgSe: no products of lower energy found
Cr2S3 + 2 Ce → 2 Cr + Ce2S3   -746 ± 20 kJ/mol


# Solid-state reactions, energies at 0 K

NaI + CsF -> NaF + CsI
Formation energies (eV): NaI −3.00; CsF −5.76; NaF −5.97; CsI −3.61.
ΔE = 1×(−5.97) + 1×(−3.61) − 1×(−3.00) − 1×(−5.76) = −0.82 ± 0.03 eV

Sc2Se3 + Y2Te3 -> Sc2Te3 + Y2Se3
Formation energies (eV): Sc2Se3 −9.85; Y2Te3 −8.41; Sc2Te3 −7.16; Y2Se3 −10.98.
ΔE = 1×(−7.16) + 1×(−10.98) − 1×(−9.85) − 1×(−8.41) = 0.12 ± 0.3 eV

3 CaI2 + 2 GaBr3 -> 3 CaBr2 + 2 GaI3
Formation energies (eV): CaI2 −5.569; GaBr3 −3.870; CaBr2 −6.963; GaI3 −2.330.
ΔE = 3×(−6.963) + 2×(−2.330) − 3×(−5.569) − 2×(−3.870) ≈ −1.10 ± 0.12 eV

Na2Se + ZnI2 -> 2 NaI + ZnSe
Formation energies (eV): Na2Se −3.80; ZnI2 −2.25; NaI −3.00; ZnSe −1.85.
ΔE = 2×(−3.00) + 1×(−1.85) − 1×(−3.80) − 1×(−2.25) = −1.80 ± 0.18 eV

3 BeF2 + Lu2O3 -> 3 BeO + 2 LuF3
Formation energies (eV): BeF2 −10.73; Lu2O3 −19.87; BeO −6.33; LuF3 −17.45.
ΔE = 3×(−6.33) + 2×(−17.45) − 3×(−10.73) − 1×(−19.87) = −1.83 ± 0.2 eV

MgSe + CdF2 -> MgF2 + CdSe
Formation energies (eV): MgSe −3.0444; CdF2 −7.3113; MgF2 −11.6840; CdSe −1.5064.
ΔE = 1×(−11.6840) + 1×(−1.5064) − 1×(−3.0444) − 1×(−7.3113) ≈ −2.83 ± 0.15 eV

3 MgBr2 + Al2O3 -> 3 MgO + 2 AlBr3
Formation energies (eV): MgBr2 −5.306; Al2O3 −17.463; MgO −6.257; AlBr3 −5.154.
ΔE = 3×(−6.257) + 2×(−5.154) − 3×(−5.306) − 1×(−17.463) ≈ 4.30 ± 0.2 eV

3 BaSe + 2 AlCl3 -> 3 BaCl2 + Al2Se3
Formation energies (eV): BaSe −4.79; AlCl3 −7.37; BaCl2 −8.97; Al2Se3 −5.27.
ΔE = 3×(−8.97) + 1×(−5.27) − 3×(−4.79) − 2×(−7.37) = −3.07 ± 0.4 eV

K2Se + 2 AgBr -> 2 KBr + Ag2Se
Formation energies (eV): K2Se −3.842; AgBr −0.974; KBr −4.010; Ag2Se −0.429.
ΔE = 2×(−4.010) + 1×(−0.429) − 1×(−3.842) − 2×(−0.974) ≈ −2.66 ± 0.2 eV

4 LiF + HfS2 -> 2 Li2S + HfF4
Formation energies (eV): LiF −6.424; HfS2 −5.339; Li2S −4.634; HfF4 −20.118.
ΔE = 2×(−4.634) + 1×(−20.118) − 4×(−6.424) − 1×(−5.339) ≈ 1.65 ± 0.3 eV


# Mixtures of solids and their lowest-energy products at 0 K

NbI5 + LiI: no products of lower energy found
BaTe + K: no products of lower energy found
3 WCl4 + 3 SnCl2 -> SnCl4 + Sn2W3Cl14   -33 ± 17 kJ/mol


# Nb–I compounds (±0.7 kcal/mol per atom of the compound)

- Nb3I8: I per Nb 2.67, formation energy per Nb -55 kcal/mol, formation energy per I -20 kcal/mol
- NbI4: I per Nb 4.00, formation energy per Nb -63 kcal/mol, formation energy per I -16 kcal/mol
- NbI5: I per Nb 5.00, formation energy per Nb -66 kcal/mol, formation energy per I -13 kcal/mol

Nb3I8 + 2 I2 → 3 NbI4: -25 ± 7 kcal/mol, or -6 per I
2 NbI4 + I2 -> 2 NbI5: -6 ± 5 kcal/mol, or -3 per I